# Crystal structures (calculated, ±0.05 eV per atom)

Eu2AgBi
Space group Fm-3m (No. 225), 16 atoms in the conventional cell
Cell: a = 7.838 Å
Eu ×8 at 0.2500 0.7500 0.7500; neighbours 4 Bi at 3.39 Å, 4 Ag at 3.39 Å, 6 Eu at 3.92 Å
Ag ×4 at 0.5000 0.5000 0.5000; neighbours 8 Eu at 3.39 Å
Bi ×4 at 0.0000 0.5000 0.5000; neighbours 8 Eu at 3.39 Å
Volume 120.4 Å³ per formula unit, formation energy -2.98 eV per formula unit
Same arrangement of atoms: Pm2CdIn, MgNd2Al, MgLu2Al, Ca2PdHg

EuAgBi
Space group P6_3/mmc (No. 194), 6 atoms in the conventional cell
Cell: a = 4.836 Å, c = 8.310 Å
Eu ×2 at 0.0000 0.0000 0.0000; neighbours 6 Ag at 3.48 Å, 6 Bi at 3.48 Å, 8 Eu at 4.16–4.84 Å
Ag ×2 at 0.3333 0.6667 0.7500; neighbours 3 Bi at 2.79 Å, 6 Eu at 3.48 Å
Bi ×2 at 0.3333 0.6667 0.2500; neighbours 3 Ag at 2.79 Å, 6 Eu at 3.48 Å
Volume 84.2 Å³ per formula unit, formation energy -2.20 eV per formula unit
Same arrangement of atoms: TmCuGe, ErCuSi, HoCuGe, EuAgAs

AgBi2F12
Space group P-1 (No. 2), 15 atoms in the conventional cell
Cell: a = 5.116 Å, b = 5.528 Å, c = 8.810 Å, α = 76.31 °, β = 88.94 °, γ = 65.85 °
Ag ×1 at 0.5000 0.5000 0.5000; neighbours 6 F at 2.09–2.44 Å
Bi ×2 at 0.7274 0.0237 0.2237; neighbours 6 F at 1.94–2.07 Å
F ×2 at 0.2193 0.7579 0.6295; neighbours 1 Bi at 2.06 Å, 1 Ag at 2.10 Å
F ×2 at 0.6805 0.7490 0.7762; neighbours 1 Bi at 1.95 Å
F ×2 at 0.6756 0.7683 0.1213; neighbours 1 Bi at 1.95 Å
F ×2 at 0.1421 0.7952 0.2809; neighbours 1 Bi at 1.97 Å, 1 Ag at 2.44 Å
F ×2 at 0.6910 0.7744 0.4313; neighbours 1 Bi at 2.07 Å, 1 Ag at 2.09 Å
F ×2 at 0.8028 0.2560 0.0423; neighbours 1 Bi at 1.94 Å
Volume 220.0 Å³ per formula unit, formation energy -24.67 eV per formula unit

K2AgBiF6
Space group Fm-3m (No. 225), 40 atoms in the conventional cell
Cell: a = 9.167 Å
K ×8 at 0.7500 0.7500 0.2500; neighbours 12 F at 3.24 Å
Ag ×4 at 0.0000 0.5000 0.0000; neighbours 6 F at 2.36 Å
Bi ×4 at 0.5000 0.0000 0.5000; neighbours 6 F at 2.22 Å
F ×24 at 0.5000 0.0000 0.7421; neighbours 1 Bi at 2.22 Å, 1 Ag at 2.36 Å, 4 K at 3.24 Å
Volume 192.6 Å³ per formula unit, formation energy -22.77 eV per formula unit
Same arrangement of atoms: Cs2RbPrCl6, K2NaRhF6, Sr2CrReO6, Ba2ErSbO6